Relaxed crystal structures (computed, ±5 kJ/mol per atom)

### AgErSe2
Space group P2_12_12_1 (No. 19), 16 atoms in the conventional cell
Cell: a = 4.194 Å, b = 6.727 Å, c = 13.601 Å
Er ×4 at 0.2246 0.7942 0.6291; neighbours 6 Se at 2.81–2.85 Å
Ag ×4 at 0.5027 0.2060 0.3756; neighbours 4 Se at 2.69 Å
Se ×4 at 0.7696 0.0125 0.0266; neighbours 2 Ag at 2.70 Å, 3 Er at 2.82–2.85 Å
Se ×4 at 0.7759 0.4099 0.2264; neighbours 2 Ag at 2.69 Å, 3 Er at 2.81–2.84 Å
Volume 95.9 Å³ per formula unit, formation energy -553 kJ/mol

### Ca2Ni2O5
Space group Pbam (No. 55), 18 atoms in the conventional cell
Cell: a = 5.266 Å, b = 10.140 Å, c = 3.706 Å
Ca ×4 at 0.1987 0.3719 0.5000; neighbours 10 O at 2.36–2.85 Å
Ni ×4 at 0.2331 0.1276 0.0000; neighbours 5 O at 1.84–1.91 Å
O ×2 at 0.5000 0.0000 0.0000; neighbours 2 Ni at 1.91 Å, 4 Ca at 2.49 Å
O ×4 at 0.0758 0.7877 0.0000; neighbours 2 Ni at 1.84–1.91 Å, 4 Ca at 2.36–2.85 Å
O ×4 at 0.2970 0.6025 0.5000; neighbours 2 Ni at 1.88 Å, 4 Ca at 2.40–2.73 Å
Volume 99.0 Å³ per formula unit, formation energy -1710 kJ/mol

### CHCl18N3P5
Space group Cmce (No. 64), 224 atoms in the conventional cell
Cell: a = 21.530 Å, b = 16.070 Å, c = 14.853 Å
P ×8 at 0.5000 0.5621 0.2121; neighbours 3 N at 1.58 Å, 1 Cl at 2.02 Å
P ×8 at 0.5000 0.7446 0.2629; neighbours 1 N at 1.52 Å, 3 Cl at 1.97 Å
P ×16 at 0.6295 0.5127 0.2288; neighbours 1 N at 1.54 Å, 3 Cl at 1.96 Å
P ×8 at 0.7500 0.7500 0.0000; neighbours 6 Cl at 2.14 Å
H ×8 at 0.5000 0.0027 0.8967; neighbours 1 C at 1.09 Å
C ×8 at 0.5000 0.9696 0.9606; neighbours 1 H at 1.09 Å, 1 C at 1.52 Å, 2 Cl at 1.77 Å
N ×8 at 0.5000 0.6502 0.2587; neighbours 2 P at 1.52–1.58 Å
N ×16 at 0.5585 0.5076 0.2383; neighbours 2 P at 1.54–1.58 Å
Cl ×8 at 0.5000 0.5814 0.0780; neighbours 1 P at 2.02 Å
Cl ×8 at 0.5000 0.8013 0.1450; neighbours 1 P at 1.97 Å
Cl ×16 at 0.5725 0.7887 0.3285; neighbours 1 P at 1.97 Å
Cl ×16 at 0.6602 0.4724 0.1115; neighbours 1 P at 1.97 Å
Cl ×16 at 0.6667 0.6235 0.2442; neighbours 1 P at 1.97 Å
Cl ×16 at 0.6690 0.4408 0.3191; neighbours 1 P at 1.96 Å
Cl ×16 at 0.2643 0.2772 0.1395; neighbours 1 P at 2.14 Å
Cl ×16 at 0.6540 0.7248 0.0268; neighbours 1 P at 2.14 Å
Cl ×16 at 0.7721 0.6222 0.0247; neighbours 1 P at 2.14 Å
Cl ×16 at 0.5673 0.9065 0.9652; neighbours 1 C at 1.77 Å
Volume 642.4 Å³ per formula unit, formation energy -1811 kJ/mol


Relaxed crystal structures (±0.05 eV/atom)

AgCd2GaS4
Space group Pmn2_1 (No. 31), 16 atoms in the conventional cell
Cell: a = 8.119 Å, b = 6.886 Å, c = 6.580 Å
Cd ×4 at 0.7471 0.1752 0.4875; neighbours 4 S at 2.51–2.53 Å
Ga ×2 at 0.5000 0.6774 0.4910; neighbours 4 S at 2.27 Å
Ag ×2 at 0.5000 0.3406 0.9906; neighbours 4 S at 2.55–2.56 Å
S ×2 at 0.0000 0.6349 0.1046; neighbours 1 Ga at 2.28 Å, 2 Cd at 2.52 Å, 1 Ag at 2.55 Å
S ×2 at 0.5000 0.6807 0.1455; neighbours 1 Ga at 2.27 Å, 2 Cd at 2.51 Å, 1 Ag at 2.55 Å
S ×4 at 0.7330 0.8257 0.6045; neighbours 1 Ga at 2.28 Å, 2 Cd at 2.53 Å, 1 Ag at 2.56 Å
Volume 183.9 Å³ per formula unit, formation energy -0.734 eV/atom

Ba3GaP3
Space group Cmce (No. 64), 56 atoms in the conventional cell
Cell: a = 19.402 Å, b = 6.671 Å, c = 12.957 Å
Ba ×8 at 0.5000 0.8261 0.6509; neighbours 6 P at 3.20–3.58 Å, 2 Ga at 3.35 Å, 9 Ba at 4.19–4.98 Å
Ba ×16 at 0.8246 0.8103 0.1298; neighbours 1 Ga at 3.20 Å, 6 P at 3.26–3.51 Å, 11 Ba at 4.19–5.33 Å
Ga ×8 at 0.9159 0.5000 0.0000; neighbours 4 P at 2.44 Å, 4 Ba at 3.20–3.35 Å
P ×8 at 0.5000 0.3008 0.5961; neighbours 2 Ga at 2.45 Å, 6 Ba at 3.25–3.58 Å
P ×16 at 0.8431 0.1926 0.6176; neighbours 1 Ga at 2.44 Å, 6 Ba at 3.20–3.38 Å
Volume 209.6 Å³ per formula unit, formation energy -1.147 eV/atom

Li5Co2Mn3O10
Space group P-1 (No. 2), 20 atoms in the conventional cell
Cell: a = 5.027 Å, b = 5.056 Å, c = 7.510 Å, α = 103.96 °, β = 108.84 °, γ = 99.12 °
Li ×2 at 0.0911 0.7997 0.5823; neighbours 6 O at 2.00–2.26 Å
Li ×2 at 0.7209 0.6175 0.2252; neighbours 6 O at 1.97–2.25 Å
Li ×1 at 0.5000 0.5000 0.5000; neighbours 6 O at 2.03–2.11 Å
Mn ×1 at 0.5000 0.0000 0.0000; neighbours 6 O at 1.91–2.16 Å
Mn ×2 at 0.1070 0.3087 0.1067; neighbours 6 O at 1.86–2.17 Å
Co ×2 at 0.3052 0.9002 0.3043; neighbours 6 O at 1.88–1.99 Å
O ×2 at 0.9163 0.9291 0.1471; neighbours 3 Mn at 1.95–2.16 Å, 1 Co at 1.98 Å, 2 Li at 2.03–2.18 Å
O ×2 at 0.2938 0.6773 0.0456; neighbours 3 Mn at 1.95–2.17 Å, 1 Co at 1.97 Å, 2 Li at 2.18–2.25 Å
O ×2 at 0.6778 0.8714 0.4528; neighbours 2 Co at 1.88–1.89 Å, 4 Li at 1.97–2.12 Å
O ×2 at 0.5239 0.7734 0.7643; neighbours 2 Mn at 1.91–1.96 Å, 1 Co at 1.99 Å, 3 Li at 2.08–2.21 Å
O ×2 at 0.1192 0.5602 0.3374; neighbours 1 Mn at 1.86 Å, 1 Co at 1.93 Å, 4 Li at 2.00–2.26 Å
Volume 169.4 Å³ per formula unit, formation energy -1.968 eV/atom

Nd23Rh7Cd4
Space group P6_3mc (No. 186), 68 atoms in the conventional cell
Cell: a = 9.830 Å, c = 22.179 Å
Nd ×6 at 0.1267 0.8733 0.1370; neighbours 4 Rh at 2.83–3.52 Å, 1 Cd at 3.33 Å, 10 Nd at 3.48–3.83 Å
Nd ×6 at 0.9144 0.4572 0.3568; neighbours 2 Cd at 3.35 Å, 2 Rh at 3.44–3.57 Å, 10 Nd at 3.53–3.69 Å
Nd ×6 at 0.2069 0.4138 0.4466; neighbours 2 Rh at 2.80–2.84 Å, 2 Cd at 3.58 Å, 10 Nd at 3.63–3.73 Å
Nd ×6 at 0.9185 0.4593 0.0843; neighbours 3 Rh at 2.90–2.97 Å, 11 Nd at 3.71–3.77 Å
Nd ×6 at 0.2012 0.4025 0.2829; neighbours 3 Rh at 2.87 Å, 3 Cd at 3.46–3.50 Å, 9 Nd at 3.48–3.90 Å
Nd ×6 at 0.7928 0.2072 0.2214; neighbours 3 Rh at 2.83–3.69 Å, 2 Cd at 3.57–3.59 Å, 10 Nd at 3.60–3.74 Å
Nd ×6 at 0.5806 0.7903 0.9905; neighbours 1 Cd at 3.34 Å, 2 Rh at 3.54 Å, 11 Nd at 3.54–3.99 Å
Nd ×2 at 0.3333 0.6667 0.1434; neighbours 3 Rh at 2.89 Å, 12 Nd at 3.52–3.99 Å
Nd ×2 at 0.0000 0.0000 0.9945; neighbours 3 Rh at 2.86 Å, 3 Cd at 3.44 Å, 9 Nd at 3.57–3.83 Å
Cd ×6 at 0.1063 0.8937 0.8626; neighbours 3 Cd at 3.06–3.13 Å, 9 Nd at 3.34–3.58 Å
Cd ×2 at 0.0000 0.0000 0.7514; neighbours 3 Cd at 3.06 Å, 9 Nd at 3.33–3.59 Å
Rh ×6 at 0.0415 0.5208 0.2096; neighbours 9 Nd at 2.83–3.52 Å
Rh ×6 at 0.1429 0.8571 0.5627; neighbours 9 Nd at 2.80–3.69 Å
Rh ×2 at 0.6667 0.3333 0.8633; neighbours 9 Nd at 2.84–3.57 Å
Volume 927.9 Å³ per formula unit, formation energy -0.457 eV/atom